# Relaxed crystal structure (computed, from a machine-learned potential, ±0.03 eV/atom)

### SrCuTe2O6
Space group P4_132 (No. 213), 120 atoms in the conventional cell
Cell: a = 12.403 Å
Sr ×8 at 0.6962 0.6962 0.6962
Sr ×4 at 0.1250 0.3750 0.6250
Cu ×12 at 0.7736 0.0236 0.1250
Te ×24 at 0.5805 0.9411 0.8382
O ×24 at 0.7730 0.9380 0.4829
O ×24 at 0.3772 0.5792 0.9293
O ×24 at 0.1309 0.2218 0.9775
Volume 159.0 Å³ per formula unit, formation energy -1.643 eV/atom